Relaxed crystal structure (computed, machine-learned potential, ±0.7 kcal/mol per atom)

LaCrBiO6
Space group Pc (No. 7), 18 atoms in the conventional cell
Cell: a = 6.702 Å, b = 5.742 Å, c = 8.202 Å, β = 110.61 °
La ×2 at 0.7495 0.9244 0.7343; neighbours 8 O at 2.27–2.88 Å
Cr ×2 at 0.9899 0.6523 0.4955; neighbours 4 O at 1.63–1.69 Å
Bi ×2 at 0.4354 0.5458 0.8929; neighbours 5 O at 2.05–2.64 Å
O ×2 at 0.5389 0.3972 0.1656; neighbours 2 Bi at 2.23–2.26 Å, 1 La at 2.27 Å
O ×2 at 0.0368 0.6250 0.9924; neighbours 1 Cr at 1.63 Å, 1 La at 2.88 Å
O ×2 at 0.0864 0.7628 0.6943; neighbours 1 Cr at 1.65 Å, 1 La at 2.57 Å, 1 Bi at 2.64 Å
O ×2 at 0.0814 0.2009 0.8668; neighbours 1 Cr at 1.63 Å, 1 La at 2.64 Å
O ×2 at 0.6143 0.1590 0.4810; neighbours 1 Bi at 2.05 Å, 2 La at 2.37–2.54 Å
O ×2 at 0.7277 0.7214 0.4274; neighbours 1 Cr at 1.69 Å, 1 Bi at 2.42 Å, 2 La at 2.61–2.73 Å
Volume 147.7 Å³ per formula unit, formation energy -437 kcal/mol